Crystal structures (calculated, ±0.05 eV per atom)

Ti3Sn
Space group Pm-3m (No. 221), 4 atoms in the conventional cell
Cell: a = 4.151 Å
Ti ×3 at 0.5000 0.5000 0.0000
Sn ×1 at 0.0000 0.0000 0.0000
Volume 71.5 Å³ per formula unit, formation energy -1.31 eV per formula unit

Ti2Sn
Space group P6_3/mmc (No. 194), 6 atoms in the conventional cell
Cell: a = 4.715 Å, c = 5.619 Å
Ti ×2 at 0.6667 0.3333 0.2500
Ti ×2 at 0.0000 0.0000 0.0000
Sn ×2 at 0.6667 0.3333 0.7500
Volume 54.1 Å³ per formula unit, formation energy -1.23 eV per formula unit

Ti6Sn5
Space group P6_3/mmc (No. 194), 22 atoms in the conventional cell
Cell: a = 9.212 Å, c = 5.685 Å
Ti ×6 at 0.8443 0.6887 0.7500
Ti ×6 at 0.5000 0.0000 0.5000
Sn ×6 at 0.2052 0.4105 0.7500
Sn ×2 at 0.6667 0.3333 0.7500
Sn ×2 at 0.0000 0.0000 0.5000
Volume 208.9 Å³ per formula unit, formation energy -5.12 eV per formula unit